Cs2S with sulfides of the lanthanides (calculated, ±9 kJ/mol)

| element | reaction | reaction energy per formula unit formed (kJ/mol) |
| --- | --- | --- |
| La | La2S3 + Cs2S ⟶ 2 CsLaS2 | -52 |
| Ce | Ce2S3 + Cs2S ⟶ 2 CsCeS2 | -55 |
| Pr | Pr2S3 + Cs2S ⟶ 2 CsPrS2 | -55 |
| Nd | Nd2S3 + Cs2S ⟶ 2 CsNdS2 | -57 |
| Sm | Sm2S3 + Cs2S ⟶ 2 CsSmS2 | -62 |
| Eu | Eu2S3 + Cs2S ⟶ 2 CsEuS2 | -65 |
| Gd | Gd2S3 + Cs2S ⟶ 2 CsGdS2 | -63 |
| Tb | Tb2S3 + Cs2S ⟶ 2 CsTbS2 | -67 |
| Dy | Dy2S3 + Cs2S ⟶ 2 CsDyS2 | -73 |
| Ho | Ho2S3 + Cs2S ⟶ 2 CsHoS2 | -74 |
| Er | Er2S3 + Cs2S ⟶ 2 CsErS2 | -76 |
| Tm | Tm2S3 + Cs2S ⟶ 2 CsTmS2 | -78 |
| Yb | Yb2S3 + Cs2S ⟶ 2 CsYbS2 | -86 |
| Lu | Lu2S3 + Cs2S ⟶ 2 CsLuS2 | -79 |

Formation energy in kJ/mol of AXS2, R-3m (±3 kJ/mol per atom)

| A \ X | La | Ce | Pr | Nd | Sm | Eu | Gd | Tb | Dy | Ho | Er | Tm | Yb | Lu |
| --- | --- | --- | --- | --- | --- | --- | --- | --- | --- | --- | --- | --- | --- | --- |
| K |  |  |  |  |  |  | -828 |  |  |  |  |  |  | -835 |
| Rb | -832 | -829 | -820 | -821 | -819 | -731 | -821 | -826 | -831 | -832 | -835 | -829 | -762 | -825 |
| Cs | -834 | -830 | -821 | -822 | -819 | -730 | -821 | -825 | -831 | -831 | -834 | -828 | -760 | -823 |

Na2S with sulfides of the lanthanides (±2 kcal/mol)

La: reaction La2S3 + Na2S = 2 NaLaS2; reaction energy per formula unit formed -6 kcal/mol; change in volume 4.6 %. Ce: reaction Ce2S3 + Na2S = 2 NaCeS2; reaction energy per formula unit formed -7 kcal/mol; change in volume 4.5 %. Pr: reaction Pr2S3 + Na2S = 2 NaPrS2; reaction energy per formula unit formed -8 kcal/mol; change in volume 4.1 %. Nd: reaction Nd2S3 + Na2S = 2 NaNdS2; reaction energy per formula unit formed -9 kcal/mol; change in volume 3.9 %. Sm: reaction Sm2S3 + Na2S = 2 NaSmS2; reaction energy per formula unit formed -11 kcal/mol; change in volume 3.4 %. Eu: reaction Eu2S3 + Na2S = 2 NaEuS2; reaction energy per formula unit formed -12 kcal/mol; change in volume 3.3 %. Gd: reaction Gd2S3 + Na2S = 2 NaGdS2; reaction energy per formula unit formed -12 kcal/mol; change in volume 2.9 %. Tb: reaction Tb2S3 + Na2S = 2 NaTbS2; reaction energy per formula unit formed -13 kcal/mol; change in volume 2.6 %. Dy: reaction Dy2S3 + Na2S = 2 NaDyS2; reaction energy per formula unit formed -14 kcal/mol; change in volume 2.5 %. Ho: reaction Ho2S3 + Na2S = 2 NaHoS2; reaction energy per formula unit formed -15 kcal/mol; change in volume 2.3 %. Er: reaction Er2S3 + Na2S = 2 NaErS2; reaction energy per formula unit formed -16 kcal/mol; change in volume 2.2 %. Tm: reaction Tm2S3 + Na2S = 2 NaTmS2; reaction energy per formula unit formed -16 kcal/mol; change in volume -8.7 %. Yb: reaction Yb2S3 + Na2S = 2 NaYbS2; reaction energy per formula unit formed -19 kcal/mol; change in volume -7.3 %. Lu: reaction Lu2S3 + Na2S = 2 NaLuS2; reaction energy per formula unit formed -18 kcal/mol; change in volume -9.3 %.

Crystal structures (±0.03 eV/atom)

Ag3S
Space group P6_3/mmc (No. 194), 8 atoms in the conventional cell
Cell: a = 5.884 Å, c = 4.548 Å
Ag ×6; neighbours 4 S at 2.85–2.94 Å
S ×2; neighbours 12 Ag at 2.85–2.94 Å
Volume 68.2 Å³ per formula unit, formation energy 0.037 eV/atom

---

MgMn4S8
Space group F-43m (No. 216), 52 atoms in the conventional cell
Cell: a = 9.930 Å
Mg ×4; neighbours 4 S at 2.37 Å
Mn ×16; neighbours 6 S at 2.36–2.42 Å
S ×16; neighbours 1 Mg at 2.37 Å, 3 Mn at 2.42 Å
S ×16; neighbours 3 Mn at 2.36 Å
Volume 244.8 Å³ per formula unit, formation energy -0.831 eV/atom
Same arrangement of atoms: CuZr4S8, LiMn4O8, GaTi4S8

Sb2S3 with sulfides of the alkali metals (±7 kcal/mol)

| element | reaction | reaction energy per formula unit formed (kcal/mol) |
| --- | --- | --- |
| K | K2S + 2 Sb2S3 ⟶ K2Sb4S7 | -37 |
| Rb | Rb2S + 2 Sb2S3 ⟶ Rb2Sb4S7 | -38 |
| Cs | Cs2S + 2 Sb2S3 ⟶ Cs2Sb4S7 | -44 |

In2S3 with sulfides of group 12 (±0.16 eV)

| element | reaction | reaction energy per formula unit formed (eV) | change in volume (%) |
| --- | --- | --- | --- |
| Zn | ZnS + In2S3 ⟶ ZnIn2S4 | -0.05 | -5.0 |
| Cd | CdS + In2S3 ⟶ CdIn2S4 | -0.26 | -4.6 |
| Hg | HgS + In2S3 ⟶ HgIn2S4 | -0.24 | -2.8 |